Relaxed crystal structures (calculated, ±0.05 eV per atom)

RbLiMg30O31
Space group Pmm2 (No. 25), 63 atoms in the conventional cell
Cell: a = 8.480 Å, b = 8.515 Å, c = 8.338 Å
Rb ×1 at 0.5000 0.5000 0.9018; neighbours 9 O at 2.44–3.18 Å
Li ×1 at 0.0000 0.5000 0.0145; neighbours 6 O at 1.94–2.33 Å
Mg ×1 at 0.0000 0.0000 0.0049; neighbours 6 O at 2.03–2.13 Å
Mg ×1 at 0.5000 0.0000 0.0092; neighbours 6 O at 1.95–2.21 Å
Mg ×1 at 0.0000 0.5000 0.4969; neighbours 6 O at 1.96–2.20 Å
Mg ×1 at 0.5000 0.5000 0.4771; neighbours 5 O at 1.92–2.09 Å
Mg ×1 at 0.0000 0.0000 0.5001; neighbours 6 O at 2.04–2.13 Å
Mg ×1 at 0.5000 0.0000 0.4958; neighbours 6 O at 2.00–2.18 Å
Mg ×4 at 0.7559 0.2517 0.0041; neighbours 6 O at 2.07–2.18 Å
Mg ×4 at 0.7493 0.2524 0.5014; neighbours 6 O at 2.07–2.15 Å
Mg ×2 at 0.7824 0.5000 0.7567; neighbours 5 O at 1.85–2.11 Å
Mg ×2 at 0.7549 0.0000 0.7537; neighbours 6 O at 2.06–2.18 Å
Mg ×2 at 0.7515 0.5000 0.2396; neighbours 6 O at 2.01–2.26 Å
Mg ×2 at 0.7509 0.0000 0.2517; neighbours 6 O at 2.09–2.14 Å
Mg ×2 at 0.0000 0.2490 0.7552; neighbours 6 O at 2.05–2.18 Å
Mg ×2 at 0.5000 0.2206 0.7514; neighbours 5 O at 1.88–2.09 Å
Mg ×2 at 0.0000 0.2536 0.2491; neighbours 6 O at 2.08–2.16 Å
Mg ×2 at 0.5000 0.2545 0.2421; neighbours 6 O at 2.04–2.22 Å
O ×1 at 0.0000 0.5000 0.7355; neighbours 5 Mg at 1.85–2.14 Å, 1 Li at 2.33 Å
O ×1 at 0.0000 0.0000 0.7488; neighbours 6 Mg at 2.07–2.13 Å
O ×1 at 0.5000 0.0000 0.7446; neighbours 6 Mg at 1.88–2.21 Å
O ×1 at 0.0000 0.5000 0.2619; neighbours 5 Mg at 1.96–2.12 Å, 1 Li at 2.06 Å
O ×1 at 0.5000 0.5000 0.2471; neighbours 5 Mg at 1.92–2.13 Å, 1 Rb at 2.88 Å
O ×1 at 0.0000 0.0000 0.2553; neighbours 6 Mg at 2.04–2.16 Å
O ×1 at 0.5000 0.0000 0.2565; neighbours 6 Mg at 2.00–2.17 Å
O ×4 at 0.7435 0.2559 0.7530; neighbours 6 Mg at 2.09–2.18 Å, 1 Rb at 3.18 Å
O ×4 at 0.7491 0.2507 0.2531; neighbours 6 Mg at 2.07–2.14 Å
O ×2 at 0.7714 0.5000 0.9993; neighbours 1 Li at 1.94 Å, 4 Mg at 2.01–2.12 Å, 1 Rb at 2.44 Å
O ×2 at 0.7516 0.0000 0.0007; neighbours 6 Mg at 2.06–2.14 Å
O ×2 at 0.7405 0.5000 0.5109; neighbours 6 Mg at 2.06–2.26 Å
O ×2 at 0.7484 0.0000 0.5044; neighbours 6 Mg at 2.08–2.15 Å
O ×2 at 0.0000 0.2382 0.0004; neighbours 5 Mg at 2.03–2.08 Å, 1 Li at 2.23 Å
O ×2 at 0.5000 0.2292 0.9990; neighbours 5 Mg at 1.95–2.18 Å, 1 Rb at 2.44 Å
O ×2 at 0.0000 0.2495 0.5042; neighbours 6 Mg at 2.09–2.13 Å
O ×2 at 0.5000 0.2563 0.5085; neighbours 6 Mg at 2.05–2.22 Å
Volume 602.1 Å³ per formula unit, formation energy -186.44 eV per formula unit

---

PmDyZn2
Space group Fm-3m (No. 225), 16 atoms in the conventional cell
Cell: a = 7.156 Å
Pm ×4 at 0.0000 0.5000 0.0000; neighbours 8 Zn at 3.10 Å, 6 Dy at 3.58 Å
Dy ×4 at 0.0000 0.0000 0.0000; neighbours 8 Zn at 3.10 Å, 6 Pm at 3.58 Å
Zn ×8 at 0.7500 0.7500 0.7500; neighbours 4 Pm at 3.10 Å, 4 Dy at 3.10 Å
Volume 91.6 Å³ per formula unit, formation energy -1.44 eV per formula unit

---

CuN2Cl4O2
Space group P1 (No. 1), 18 atoms in the conventional cell
Cell: a = 5.870 Å, b = 7.040 Å, c = 8.791 Å, α = 89.63 °, β = 85.15 °, γ = 89.41 °
Cu ×1 at 0.5130 0.5333 0.4984; neighbours 2 O at 2.00–2.10 Å, 2 Cl at 2.17–2.19 Å
Cu ×1 at 0.9959 0.9709 0.0012; neighbours 2 O at 2.00–2.09 Å, 2 Cl at 2.17–2.19 Å
N ×1 at 0.4800 0.9595 0.5210; neighbours 1 N at 1.10 Å
N ×1 at 0.0097 0.3850 0.9889; neighbours 1 N at 1.10 Å
N ×1 at 0.5232 0.1089 0.4984; neighbours 1 N at 1.10 Å
N ×1 at 0.9760 0.5361 0.0120; neighbours 1 N at 1.10 Å
Cl ×1 at 0.4785 0.4927 0.7463; neighbours 1 Cu at 2.19 Å
Cl ×1 at 0.5104 0.5959 0.2568; neighbours 1 Cu at 2.17 Å
Cl ×1 at 0.9698 0.0107 0.2491; neighbours 1 Cu at 2.19 Å
Cl ×1 at 0.9907 0.9155 0.7590; neighbours 1 Cu at 2.17 Å
Cl ×1 at 0.0252 0.3180 0.5955; neighbours 1 O at 1.63 Å
Cl ×1 at 0.0255 0.6592 0.3975; neighbours 1 O at 1.54 Å
Cl ×1 at 0.4987 0.1708 0.1066; neighbours 1 O at 1.62 Å
Cl ×1 at 0.5112 0.8429 0.8985; neighbours 1 O at 1.54 Å
O ×1 at 0.1934 0.4193 0.4629; neighbours 1 Cl at 1.63 Å, 1 Cu at 2.10 Å
O ×1 at 0.6716 0.0826 0.9709; neighbours 1 Cl at 1.62 Å, 1 Cu at 2.09 Å
O ×1 at 0.8216 0.6440 0.5184; neighbours 1 Cl at 1.54 Å, 1 Cu at 2.00 Å
O ×1 at 0.3055 0.8548 0.0186; neighbours 1 Cl at 1.54 Å, 1 Cu at 2.00 Å
Volume 181.0 Å³ per formula unit, formation energy -0.39 eV per formula unit

---

HgNSCl
Space group P-1 (No. 2), 16 atoms in the conventional cell
Cell: a = 5.880 Å, b = 7.187 Å, c = 8.267 Å, α = 90.05 °, β = 90.43 °, γ = 97.32 °
Hg ×2 at 0.5465 0.2495 0.0929; neighbours 1 N at 2.23 Å, 3 Cl at 2.54–3.09 Å, 2 S at 2.58–2.67 Å
Hg ×2 at 0.5467 0.7495 0.4076; neighbours 1 N at 2.23 Å, 3 Cl at 2.54–3.09 Å, 2 S at 2.58–2.67 Å
S ×2 at 0.2375 0.4019 0.9355; neighbours 1 N at 1.51 Å, 2 Hg at 2.58–2.67 Å
S ×2 at 0.2379 0.9018 0.5617; neighbours 1 N at 1.51 Å, 2 Hg at 2.58–2.67 Å
N ×2 at 0.1914 0.3204 0.7688; neighbours 1 S at 1.51 Å, 1 Hg at 2.23 Å
N ×2 at 0.1917 0.8210 0.7280; neighbours 1 S at 1.51 Å, 1 Hg at 2.23 Å
Cl ×2 at 0.2763 0.4538 0.3415; neighbours 3 Hg at 2.54–3.09 Å
Cl ×2 at 0.2760 0.9539 0.1563; neighbours 3 Hg at 2.54–3.09 Å
Volume 86.6 Å³ per formula unit, formation energy 1.38 eV per formula unit